## Relaxed crystal structures (calculated, machine-learned potential, ±5 kJ/mol per atom)

### Cd3C
Space group Pm-3m (No. 221), 4 atoms in the conventional cell
Cell: a = 4.098 Å
Cd ×3 at 0.0000 0.5000 0.5000; neighbours 8 Cd at 2.90 Å
C ×1 at 0.0000 0.0000 0.0000
Volume 68.8 Å³ per formula unit, formation energy 448 kJ/mol

---

### CdC
Space group P6_3/mmc (No. 194), 4 atoms in the conventional cell
Cell: a = 3.992 Å, c = 4.718 Å
Cd ×2 at 0.3333 0.6667 0.2500; neighbours 5 C at 2.30–2.36 Å, 6 Cd at 3.30 Å
C ×2 at 0.3333 0.6667 0.7500; neighbours 5 Cd at 2.30–2.36 Å
Volume 32.6 Å³ per formula unit, formation energy 383 kJ/mol

---

### CdC
Space group F-43m (No. 216), 8 atoms in the conventional cell
Cell: a = 5.156 Å
Cd ×4 at 0.5000 0.0000 0.5000; neighbours 4 C at 2.23 Å
C ×4 at 0.7500 0.7500 0.2500; neighbours 4 Cd at 2.23 Å
Volume 34.3 Å³ per formula unit, formation energy 414 kJ/mol

---

### CdH9C3NCl3
Space group P6_3/m (No. 176), 34 atoms in the conventional cell
Cell: a = 8.901 Å, c = 6.510 Å
Cd ×2 at 0.0000 0.0000 0.0000; neighbours 6 Cl at 2.64 Å
H ×6 at 0.8103 0.6025 0.7500; neighbours 1 C at 1.08 Å
H ×12 at 0.9036 0.4939 0.8856; neighbours 1 C at 1.09 Å
C ×6 at 0.8306 0.4922 0.7500; neighbours 3 H at 1.08 Å, 1 N at 1.44 Å
N ×2 at 0.6667 0.3333 0.7500; neighbours 3 C at 1.44 Å
Cl ×6 at 0.1074 0.2673 0.7500; neighbours 2 Cd at 2.64 Å
Volume 223.3 Å³ per formula unit, formation energy -604 kJ/mol

## Relaxed crystal structures (±1.2 kcal/mol per atom)

### CdH8C2NCl3
Space group P2_1/c (No. 14), 60 atoms in the conventional cell
Cell: a = 8.510 Å, b = 13.040 Å, c = 6.648 Å, β = 98.39 °
Cd ×4 at 0.7986 0.2418 0.9800
H ×4 at 0.6560 0.8086 0.3773
H ×4 at 0.3237 0.0622 0.9879
H ×4 at 0.8796 0.9240 0.4103
H ×4 at 0.1154 0.4620 0.4429
H ×4 at 0.1879 0.3365 0.4052
H ×4 at 0.2378 0.5211 0.1692
H ×4 at 0.3580 0.0893 0.4475
H ×4 at 0.4679 0.4157 0.1975
C ×4 at 0.6418 0.8908 0.3940
C ×4 at 0.7883 0.5819 0.6043
N ×4 at 0.2237 0.4434 0.1812
Cl ×4 at 0.0084 0.3331 0.7817
Cl ×4 at 0.4029 0.8375 0.8059
Cl ×4 at 0.1956 0.9024 0.2833
Volume 182.5 Å³ per formula unit, formation energy -197 kcal/mol

### Cd2H11C2NCl5O2
Space group Cc (No. 9), 92 atoms in the conventional cell
Cell: a = 10.915 Å, b = 21.722 Å, c = 6.483 Å, β = 126.45 °
Cd ×4 at 0.0042 0.9494 0.4997
Cd ×4 at 0.9960 0.8621 0.9831
H ×4 at 0.9844 0.6544 0.3476
H ×4 at 0.1533 0.6285 0.4561
H ×4 at 0.9911 0.7508 0.5863
H ×4 at 0.8484 0.7848 0.1293
H ×4 at 0.7582 0.7771 0.8325
H ×4 at 0.0377 0.5647 0.5964
H ×4 at 0.0675 0.5235 0.3929
H ×4 at 0.8818 0.5522 0.2679
H ×4 at 0.0171 0.6639 0.0226
H ×4 at 0.8793 0.6054 0.9343
H ×4 at 0.0716 0.5853 0.0629
C ×4 at 0.0033 0.5603 0.4018
C ×4 at 0.9982 0.6182 0.0672
N ×4 at 0.0394 0.6187 0.3304
Cl ×4 at 0.1669 0.9570 0.9969
Cl ×4 at 0.8447 0.9579 0.0004
Cl ×4 at 0.1517 0.8618 0.4786
Cl ×4 at 0.8165 0.8754 0.4893
Cl ×4 at 0.1466 0.7756 0.9843
O ×4 at 0.9456 0.7347 0.4118
O ×4 at 0.8064 0.8075 0.9706
Volume 309.1 Å³ per formula unit, formation energy -369 kcal/mol

### CdH16C4N8S4Cl2
Space group P4_2/n (No. 86), 140 atoms in the conventional cell, origin choice 2
Cell: a = 13.594 Å, c = 9.141 Å
Cd ×4 at 0.5000 0.0000 0.5000
H ×8 at 0.1939 0.0109 0.7243
H ×8 at 0.2905 0.3377 0.4493
H ×8 at 0.5143 0.3130 0.2588
H ×8 at 0.5456 0.2036 0.3453
H ×8 at 0.3778 0.3970 0.3395
H ×8 at 0.0978 0.9280 0.5576
H ×8 at 0.3218 0.0002 0.7166
H ×8 at 0.1539 0.8517 0.4283
C ×8 at 0.4131 0.2580 0.4035
C ×8 at 0.2478 0.9224 0.5624
S ×8 at 0.3804 0.1625 0.5168
S ×8 at 0.3494 0.8752 0.4740
N ×8 at 0.3553 0.3363 0.3943
N ×8 at 0.4945 0.2554 0.3227
N ×8 at 0.1594 0.8980 0.5136
N ×8 at 0.2548 0.9823 0.6764
Cl ×8 at 0.4830 0.0032 0.7867
Volume 422.3 Å³ per formula unit, formation energy -247 kcal/mol